Relaxed crystal structures (computed, machine-learned potential, ±0.03 eV/atom)

### KDyP4O12
Space group P2_1/c (No. 14), 72 atoms in the conventional cell
Cell: a = 10.255 Å, b = 8.883 Å, c = 12.650 Å, β = 125.40 °
K ×4 at 0.7499 0.5704 0.9556; neighbours 11 O at 2.73–3.50 Å
Dy ×4 at 0.6848 0.2287 0.1845; neighbours 8 O at 2.28–2.44 Å
P ×4 at 0.9823 0.9788 0.2306; neighbours 4 O at 1.48–1.60 Å
P ×4 at 0.8040 0.1070 0.9800; neighbours 4 O at 1.48–1.60 Å
P ×4 at 0.6131 0.9044 0.7600; neighbours 4 O at 1.48–1.60 Å
P ×4 at 0.6800 0.6694 0.6394; neighbours 4 O at 1.48–1.60 Å
O ×4 at 0.8563 0.4108 0.1854; neighbours 1 P at 1.48 Å, 1 Dy at 2.38 Å, 1 K at 2.82 Å
O ×4 at 0.9366 0.0905 0.2915; neighbours 1 P at 1.49 Å, 1 Dy at 2.44 Å, 1 K at 2.95 Å
O ×4 at 0.9677 0.0494 0.1076; neighbours 2 P at 1.60 Å
O ×4 at 0.8519 0.8472 0.1661; neighbours 2 P at 1.60 Å, 1 K at 3.32 Å
O ×4 at 0.7003 0.1615 0.0179; neighbours 1 P at 1.48 Å, 1 Dy at 2.28 Å
O ×4 at 0.8394 0.2082 0.9062; neighbours 1 P at 1.48 Å, 1 Dy at 2.35 Å, 1 K at 3.50 Å
O ×4 at 0.7373 0.9488 0.9076; neighbours 2 P at 1.58 Å, 1 K at 3.41 Å
O ×4 at 0.5204 0.3176 0.7559; neighbours 1 P at 1.48 Å, 1 Dy at 2.36 Å, 2 K at 3.17–3.33 Å
O ×4 at 0.5730 0.0374 0.6754; neighbours 1 P at 1.48 Å, 1 Dy at 2.34 Å, 1 K at 2.73 Å
O ×4 at 0.7258 0.7905 0.7495; neighbours 2 P at 1.60 Å, 1 K at 3.15 Å
O ×4 at 0.5755 0.7398 0.5097; neighbours 1 P at 1.48 Å, 1 Dy at 2.36 Å, 1 K at 2.82 Å
O ×4 at 0.6343 0.5287 0.6733; neighbours 1 P at 1.48 Å, 1 Dy at 2.33 Å, 1 K at 3.06 Å
Volume 234.8 Å³ per formula unit, formation energy -2.788 eV/atom

### KPrDySbO6
Space group F-43m (No. 216), 40 atoms in the conventional cell
Cell: a = 8.238 Å
K ×4 at 0.5000 0.5000 0.5000; neighbours 12 O at 2.91 Å
Pr ×4 at 0.0000 0.0000 0.0000; neighbours 12 O at 2.91 Å
Dy ×4 at 0.2500 0.2500 0.2500; neighbours 6 O at 2.17 Å
Sb ×4 at 0.7500 0.7500 0.7500; neighbours 6 O at 1.95 Å
O ×24 at 0.5134 0.7500 0.7500; neighbours 1 Sb at 1.95 Å, 1 Dy at 2.17 Å, 2 K at 2.91 Å, 2 Pr at 2.91 Å
Volume 139.8 Å³ per formula unit, formation energy -2.727 eV/atom

### KDyS2O9
Space group P2_1/c (No. 14), 52 atoms in the conventional cell
Cell: a = 9.742 Å, b = 8.665 Å, c = 10.169 Å, β = 117.77 °
K ×4 at 0.2381 0.7225 0.2242; neighbours 9 O at 2.65–3.09 Å
Dy ×4 at 0.7430 0.6390 0.4854; neighbours 9 O at 2.31–2.67 Å
S ×4 at 0.9441 0.8656 0.8298; neighbours 4 O at 1.47 Å
S ×4 at 0.5368 0.8268 0.1338; neighbours 4 O at 1.46–1.48 Å
O ×4 at 0.8211 0.9770 0.8070; neighbours 1 S at 1.47 Å, 1 Dy at 2.48 Å, 1 K at 2.65 Å
O ×4 at 0.9092 0.7801 0.6933; neighbours 1 S at 1.47 Å, 1 Dy at 2.32 Å, 1 K at 3.07 Å
O ×4 at 0.5593 0.7122 0.2478; neighbours 1 S at 1.46 Å, 1 Dy at 2.33 Å, 1 K at 3.03 Å
O ×4 at 0.7435 0.9460 0.4596; neighbours 1 Dy at 2.67 Å, 1 K at 3.09 Å
O ×4 at 0.9525 0.7605 0.9483; neighbours 1 S at 1.48 Å, 1 Dy at 2.40 Å, 1 K at 2.91 Å
O ×4 at 0.4766 0.2518 0.5024; neighbours 1 S at 1.48 Å, 1 Dy at 2.39 Å, 1 K at 2.88 Å
O ×4 at 0.6053 0.4127 0.3989; neighbours 1 S at 1.47 Å, 1 Dy at 2.31 Å, 1 K at 2.90 Å
O ×4 at 0.6721 0.5692 0.6830; neighbours 1 S at 1.48 Å, 1 Dy at 2.48 Å, 1 K at 2.70 Å
O ×4 at 0.0937 0.9427 0.8757; neighbours 1 S at 1.47 Å, 1 Dy at 2.31 Å, 1 K at 2.90 Å
Volume 189.9 Å³ per formula unit, formation energy -1.994 eV/atom

### K3DySi2O7
Space group P6_3/mcm (No. 193), 78 atoms in the conventional cell
Cell: a = 9.836 Å, c = 14.324 Å
K ×2 at 0.0000 0.0000 0.0000; neighbours 6 O at 2.73 Å
K ×12 at 0.0000 0.6686 0.5904; neighbours 9 O at 2.74–3.44 Å
K ×4 at 0.6667 0.3333 0.2500; neighbours 9 O at 2.90–2.98 Å
Dy ×2 at 0.0000 0.0000 0.2500; neighbours 6 O at 2.28 Å
Dy ×4 at 0.6667 0.3333 0.5000; neighbours 6 O at 2.24 Å
Si ×12 at 0.6586 0.0000 0.3570; neighbours 4 O at 1.62–1.66 Å
O ×6 at 0.0000 0.5929 0.2500; neighbours 2 Si at 1.66 Å, 4 K at 2.98–3.44 Å
O ×12 at 0.8229 0.0000 0.3531; neighbours 1 Si at 1.62 Å, 1 Dy at 2.28 Å, 3 K at 2.73–2.94 Å
O ×24 at 0.8445 0.5230 0.4078; neighbours 1 Si at 1.62 Å, 1 Dy at 2.24 Å, 4 K at 2.74–3.01 Å
Volume 200.0 Å³ per formula unit, formation energy -3.047 eV/atom

### KDySnWO6
Space group F-43m (No. 216), 40 atoms in the conventional cell
Cell: a = 8.254 Å
K ×4 at 0.5000 0.5000 0.5000; neighbours 12 O at 2.92 Å
Dy ×4 at 0.2500 0.7500 0.7500; neighbours 6 O at 2.22 Å
Sn ×4 at 0.0000 0.0000 0.0000; neighbours 12 O at 2.92 Å
W ×4 at 0.2500 0.7500 0.2500; neighbours 6 O at 1.91 Å
O ×24 at 0.0184 0.7500 0.2500; neighbours 1 W at 1.91 Å, 1 Dy at 2.22 Å, 2 K at 2.92 Å, 2 Sn at 2.92 Å
Volume 140.6 Å³ per formula unit, formation energy -2.413 eV/atom

### KSrDyWO6
Space group F-43m (No. 216), 40 atoms in the conventional cell
Cell: a = 8.255 Å
K ×4 at 0.7500 0.7500 0.7500; neighbours 12 O at 2.92 Å
Sr ×4 at 0.2500 0.7500 0.7500; neighbours 12 O at 2.92 Å
Dy ×4 at 0.5000 0.5000 0.0000; neighbours 6 O at 2.21 Å
W ×4 at 0.5000 0.5000 0.5000; neighbours 6 O at 1.91 Å
O ×24 at 0.2682 0.0000 0.0000; neighbours 1 W at 1.91 Å, 1 Dy at 2.21 Å, 2 Sr at 2.92 Å, 2 K at 2.92 Å
Volume 140.7 Å³ per formula unit, formation energy -2.949 eV/atom


Relaxed crystal structure (±3 kJ/mol per atom)

### LiDy2Mn4O8
Space group P1 (No. 1), 15 atoms in the conventional cell
Cell: a = 5.674 Å, b = 5.850 Å, c = 6.239 Å, α = 106.56 °, β = 110.60 °, γ = 100.98 °
Li ×1 at 0.9867 0.4537 0.8332
Dy ×1 at 0.1445 0.9548 0.8126
Dy ×1 at 0.8084 0.0470 0.2055
Mn ×1 at 0.4583 0.4460 0.3144
Mn ×1 at 0.4899 0.9736 0.4931
Mn ×1 at 0.9334 0.5689 0.2255
Mn ×1 at 0.4627 0.4976 0.7880
O ×1 at 0.7055 0.2712 0.5093
O ×1 at 0.7552 0.8054 0.4597
O ×1 at 0.3763 0.7659 0.0211
O ×1 at 0.0573 0.2642 0.0518
O ×1 at 0.5622 0.2758 0.0287
O ×1 at 0.8621 0.7227 0.9605
O ×1 at 0.2936 0.6906 0.5289
O ×1 at 0.2289 0.1328 0.5231
Volume 175.8 Å³ per formula unit, formation energy −3712 kJ/mol